Crystal structures (calculated, ±0.05 eV per atom)

Al3H9C3P3NO14
Space group Cc (No. 9), 132 atoms in the conventional cell
Cell: a = 12.878 Å, b = 12.460 Å, c = 8.579 Å, β = 95.58 °
Al ×4 at 0.5842 0.0209 0.2901; neighbours 4 O at 1.71–1.75 Å
Al ×4 at 0.4511 0.6334 0.0896; neighbours 4 O at 1.72–1.75 Å
Al ×4 at 0.2182 0.8907 0.0872; neighbours 6 O at 1.84–1.98 Å
P ×4 at 0.7031 0.1394 0.0384; neighbours 4 O at 1.50–1.54 Å
P ×4 at 0.4573 0.8741 0.0421; neighbours 4 O at 1.50–1.54 Å
P ×4 at 0.0677 0.9850 0.3253; neighbours 4 O at 1.51–1.54 Å
H ×4 at 0.7922 0.8846 0.1522; neighbours 1 C at 1.09 Å
H ×4 at 0.6839 0.7952 0.1178; neighbours 1 C at 1.09 Å
H ×4 at 0.6737 0.2804 0.3916; neighbours 1 C at 1.09 Å
H ×4 at 0.4608 0.3298 0.0303; neighbours 1 C at 1.09 Å
H ×4 at 0.4559 0.2053 0.1267; neighbours 1 C at 1.09 Å
H ×4 at 0.4548 0.7900 0.4181; neighbours 1 C at 1.08 Å
H ×4 at 0.2942 0.2572 0.2448; neighbours 1 C at 1.09 Å
H ×4 at 0.3507 0.0282 0.1799; neighbours 1 O at 0.97 Å
H ×4 at 0.2500 0.0500 0.2639; neighbours 1 O at 0.98 Å
C ×4 at 0.7684 0.8009 0.1379; neighbours 3 H at 1.09 Å, 1 N at 1.45 Å
C ×4 at 0.4288 0.2491 0.0204; neighbours 3 H at 1.08 Å, 1 N at 1.45 Å
C ×4 at 0.2577 0.7876 0.3877; neighbours 1 H at 1.09 Å, 1 O at 1.26 Å, 1 N at 1.31 Å
N ×4 at 0.3156 0.2537 0.0069; neighbours 3 C at 1.31–1.45 Å
O ×4 at 0.8195 0.1217 0.0301; neighbours 1 P at 1.52 Å, 1 Al at 1.73 Å
O ×4 at 0.6735 0.2556 0.0273; neighbours 1 P at 1.50 Å, 1 Al at 1.84 Å
O ×4 at 0.6741 0.0900 0.1923; neighbours 1 P at 1.54 Å, 1 Al at 1.73 Å
O ×4 at 0.6448 0.9211 0.4022; neighbours 1 P at 1.53 Å, 1 Al at 1.71 Å
O ×4 at 0.5219 0.1122 0.4024; neighbours 1 P at 1.53 Å, 1 Al at 1.74 Å
O ×4 at 0.5226 0.4105 0.4425; neighbours 1 P at 1.52 Å, 1 Al at 1.72 Å
O ×4 at 0.4881 0.7674 0.1203; neighbours 1 P at 1.52 Å, 1 Al at 1.75 Å
O ×4 at 0.4860 0.9658 0.1594; neighbours 1 P at 1.54 Å, 1 Al at 1.75 Å
O ×4 at 0.4802 0.5615 0.2609; neighbours 1 P at 1.54 Å, 1 Al at 1.73 Å
O ×4 at 0.3427 0.1200 0.4883; neighbours 1 P at 1.50 Å, 1 Al at 1.89 Å
O ×4 at 0.2753 0.0310 0.1631; neighbours 2 H at 0.97 Å, 1 Al at 1.98 Å
O ×4 at 0.1593 0.0483 0.4034; neighbours 1 P at 1.52 Å, 1 Al at 1.85 Å
O ×4 at 0.1037 0.9184 0.1933; neighbours 1 P at 1.51 Å, 1 Al at 1.84 Å
O ×4 at 0.2949 0.8326 0.2742; neighbours 1 C at 1.26 Å, 1 Al at 1.94 Å
Volume 342.5 Å³ per formula unit, formation energy -61.71 eV per formula unit

---

Co6O5F7
Space group P1 (No. 1), 18 atoms in the conventional cell
Cell: a = 4.568 Å, b = 5.532 Å, c = 7.536 Å, α = 86.85 °, β = 87.37 °, γ = 87.99 °
Co ×1 at 0.5200 0.4799 0.9920; neighbours 3 O at 1.83–1.97 Å, 3 F at 2.01–2.11 Å
Co ×1 at 0.4767 0.1820 0.3384; neighbours 3 O at 1.82–1.96 Å, 3 F at 2.03–2.12 Å
Co ×1 at 0.5281 0.8526 0.6761; neighbours 3 O at 1.79–2.04 Å, 3 F at 2.02–2.13 Å
Co ×1 at 0.9898 0.3222 0.6684; neighbours 3 O at 1.89–1.95 Å, 3 F at 2.01–2.13 Å
Co ×1 at 0.0327 0.6554 0.3271; neighbours 1 O at 1.74 Å, 5 F at 1.98–2.03 Å
Co ×1 at 0.9586 0.0088 0.9994; neighbours 2 O at 1.76–1.93 Å, 4 F at 1.99–2.07 Å
O ×1 at 0.7981 0.0316 0.7662; neighbours 3 Co at 1.79–1.95 Å
O ×1 at 0.6997 0.5304 0.7718; neighbours 3 Co at 1.83–2.03 Å
O ×1 at 0.6959 0.1929 0.1117; neighbours 3 Co at 1.76–1.95 Å
O ×1 at 0.3013 0.1390 0.5592; neighbours 3 Co at 1.82–2.04 Å
O ×1 at 0.3019 0.4742 0.2232; neighbours 3 Co at 1.74–1.97 Å
F ×1 at 0.8017 0.3785 0.4333; neighbours 3 Co at 2.00–2.05 Å
F ×1 at 0.8002 0.6984 0.1037; neighbours 3 Co at 1.99–2.03 Å
F ×1 at 0.7101 0.8625 0.4260; neighbours 3 Co at 1.98–2.12 Å
F ×1 at 0.2869 0.7978 0.9067; neighbours 3 Co at 1.99–2.11 Å
F ×1 at 0.1938 0.9656 0.2282; neighbours 3 Co at 1.99–2.07 Å
F ×1 at 0.1996 0.2870 0.9000; neighbours 3 Co at 2.01 Å
F ×1 at 0.2047 0.6413 0.5685; neighbours 3 Co at 2.01–2.13 Å
Volume 189.8 Å³ per formula unit, formation energy -29.85 eV per formula unit

---

Mg2SnN2
Space group C2 (No. 5), 20 atoms in the conventional cell
Cell: a = 10.168 Å, b = 4.145 Å, c = 6.677 Å, β = 108.47 °
Mg ×4 at 0.8357 0.4896 0.9642; neighbours 4 N at 2.10–2.17 Å
Mg ×4 at 0.9978 0.9911 0.7934; neighbours 4 N at 2.06–2.19 Å
Sn ×4 at 0.6737 0.0481 0.5778; neighbours 3 N at 2.16–2.29 Å
N ×4 at 0.8316 0.9877 0.9074; neighbours 5 Mg at 2.06–2.19 Å, 1 Sn at 2.29 Å
N ×4 at 0.9876 0.4859 0.2778; neighbours 3 Mg at 2.12–2.17 Å, 2 Sn at 2.16–2.29 Å
Volume 66.7 Å³ per formula unit, formation energy -2.17 eV per formula unit

---

TaP
Space group P-6m2 (No. 187), 2 atoms in the conventional cell
Cell: a = 3.296 Å, c = 3.312 Å
Ta ×1 at 0.3333 0.6667 0.0000; neighbours 6 P at 2.52 Å, 8 Ta at 3.30–3.31 Å
P ×1 at 0.6667 0.3333 0.5000; neighbours 6 Ta at 2.52 Å
Volume 31.2 Å³ per formula unit, formation energy -2.08 eV per formula unit

---

Cs2AgAsBr6
Space group Fm-3m (No. 225), 40 atoms in the conventional cell
Cell: a = 10.816 Å
Cs ×8 at 0.2500 0.7500 0.2500; neighbours 12 Br at 3.82 Å
Ag ×4 at 0.5000 0.0000 0.0000; neighbours 6 Br at 2.78 Å
As ×4 at 0.0000 0.0000 0.0000; neighbours 6 Br at 2.63 Å
Br ×24 at 0.2429 0.5000 0.5000; neighbours 1 As at 2.63 Å, 1 Ag at 2.78 Å, 4 Cs at 3.82 Å
Volume 316.4 Å³ per formula unit, formation energy -11.46 eV per formula unit

---

NdVSb3
Space group Pbcm (No. 57), 20 atoms in the conventional cell
Cell: a = 10.064 Å, b = 7.876 Å, c = 6.081 Å
Nd ×4 at 0.7480 0.4180 0.2500; neighbours 10 Sb at 3.11–3.56 Å, 4 V at 3.61 Å, 2 Nd at 4.03 Å
V ×4 at 0.5498 0.7500 0.0000; neighbours 5 Sb at 2.69–2.75 Å, 2 V at 3.04 Å, 4 Nd at 3.61 Å
Sb ×4 at 0.8187 0.7500 0.5000; neighbours 1 V at 2.71 Å, 4 Sb at 3.04–3.12 Å, 2 Nd at 3.11 Å
Sb ×4 at 0.9192 0.4293 0.7500; neighbours 3 Sb at 3.12–3.29 Å, 4 Nd at 3.23–3.56 Å
Sb ×4 at 0.5934 0.4637 0.7500; neighbours 4 V at 2.69–2.75 Å, 1 Sb at 3.29 Å, 4 Nd at 3.39–3.56 Å
Volume 120.5 Å³ per formula unit, formation energy -2.20 eV per formula unit